# Crystal structures (computed, ±1.5 kcal/mol per atom)

TbCoC
Space group P4_2/mmc (No. 131), 6 atoms in the conventional cell
Cell: a = 3.632 Å, c = 6.931 Å
Tb ×2 at 0.0000 0.0000 0.7500
Co ×2 at 0.5000 0.5000 0.0000
C ×2 at 0.5000 0.0000 0.5000
Volume 45.7 Å³ per formula unit, formation energy -24 kcal/mol

---

TbCoC2
Space group Amm2 (No. 38), 8 atoms in the conventional cell
Cell: a = 3.546 Å, b = 4.504 Å, c = 6.023 Å
Tb ×2 at 0.0000 0.5000 0.5042
Co ×2 at 0.5000 0.5000 0.1189
C ×4 at 0.5000 0.3475 0.8110
Volume 48.1 Å³ per formula unit, formation energy -36 kcal/mol

---

UCoC2
Space group P4/nmm (No. 129), 8 atoms in the conventional cell, origin choice 2
Cell: a = 3.470 Å, c = 7.301 Å
U ×2 at 0.2500 0.2500 0.3200
Co ×2 at 0.7500 0.2500 0.0000
C ×2 at 0.2500 0.2500 0.8422
C ×2 at 0.2500 0.2500 0.6407
Volume 43.9 Å³ per formula unit, formation energy -28 kcal/mol

---

W20Co6C7
Space group P-6m2 (No. 187), 33 atoms in the conventional cell
Cell: a = 7.815 Å, c = 7.837 Å
Co ×3 at 0.4456 0.2228 0.0000
Co ×3 at 0.8873 0.4436 0.5000
W ×6 at 0.0750 0.5375 0.1784
W ×6 at 0.2623 0.1311 0.3204
W ×3 at 0.7730 0.8865 0.0000
W ×3 at 0.5662 0.7831 0.5000
W ×2 at 0.6667 0.3333 0.2506
C ×6 at 0.6695 0.8348 0.2498
C ×1 at 0.3333 0.6667 0.0000
Volume 414.6 Å³ per formula unit, formation energy -49 kcal/mol

---

YCoC
Space group P4_2/mmc (No. 131), 6 atoms in the conventional cell
Cell: a = 3.636 Å, c = 6.871 Å
Y ×2 at 0.0000 0.0000 0.7500
Co ×2 at 0.5000 0.5000 0.0000
C ×2 at 0.5000 0.0000 0.5000
Volume 45.4 Å³ per formula unit, formation energy -27 kcal/mol

---

YbCoC2
Space group Amm2 (No. 38), 8 atoms in the conventional cell
Cell: a = 3.429 Å, b = 4.490 Å, c = 5.970 Å
Yb ×2 at 0.5000 0.5000 0.4966
Co ×2 at 0.0000 0.5000 0.1127
C ×4 at 0.0000 0.3471 0.8028
Volume 46.0 Å³ per formula unit, formation energy -23 kcal/mol

---

# Crystal structures (±1.2 kcal/mol per atom)

Cr3C2
Space group Pnma (No. 62), 20 atoms in the conventional cell
Cell: a = 5.521 Å, b = 2.802 Å, c = 11.431 Å
Cr ×4 at 0.0156 0.7500 0.5969
Cr ×4 at 0.8122 0.2500 0.7732
Cr ×4 at 0.1303 0.2500 0.9311
C ×4 at 0.5924 0.7500 0.7050
C ×4 at 0.7601 0.2500 0.9524
Volume 44.2 Å³ per formula unit, formation energy -12 kcal/mol

Cr3C2
Space group Cmcm (No. 63), 20 atoms in the conventional cell
Cell: a = 2.832 Å, b = 9.237 Å, c = 6.929 Å
Cr ×4 at 0.5000 0.4023 0.7500
Cr ×8 at 0.5000 0.1428 0.9290
C ×4 at 0.0000 0.2558 0.7500
C ×4 at 0.5000 0.5000 0.0000
Volume 45.3 Å³ per formula unit, formation energy -8 kcal/mol